## Mixtures of solids and their lowest-energy products at 0 K (calculated)

Pr2Te3 + Ag: no products of lower energy found
2 TlF3 + 3 Hg ⟶ Hg2F2 + TlF + TlHgF3   -124 ± 20 kJ/mol
TbCl3 + Pr ⟶ Tb + PrCl3   -29 ± 10 kJ/mol
KBr + Al: no products of lower energy found
HfF4 + BF3: no products of lower energy found
3 CCl4 + 4 Ce ⟶ 3 C + 4 CeCl3   -3810 ± 40 kJ/mol
TlI3 + TaI5: no products of lower energy found
3 Eu2S3 + Tb2S3 ⟶ 2 Eu3S4 + 2 TbS2   -38 ± 40 kJ/mol
AuBr3 + MnBr2: no products of lower energy found
TlI + GeI4: no products of lower energy found